## B4C polymorphs (computed, machine-learned potential, ±3 kJ/mol)

A) P1, 51.0 Å³ per formula unit, relative energy 357.5 kJ/mol
   B: 0 to 2 C at 1.54–1.86 Å, 3 to 5 B at 1.58–1.99 Å
   C: 1 to 2 C at 1.40–1.44 Å, 1 to 3 B at 1.54–1.86 Å

B) R-3m, 46.0 Å³ per formula unit, relative energy 454.8 kJ/mol
   B: 0 to 1 C at 1.64 Å, 2 to 5 B at 1.70–1.78 Å
   C: 1 to 2 C at 1.31 Å, 0 to 3 B at 1.64 Å

C) Cm, 35.9 Å³ per formula unit, relative energy 0.0 kJ/mol
   B: 0 to 2 C at 1.43–1.76 Å, 0 to 6 B at 1.73–1.83 Å
   C: 4 to 6 B at 1.43–1.76 Å